Crystal structures (computed, ±6 kJ/mol per atom)

Eu3Ti
Space group Pm-3m (No. 221), 4 atoms in the conventional cell
Cell: a = 5.222 Å
Eu ×3 at 0.5000 0.0000 0.0000; neighbours 4 Ti at 3.69 Å, 8 Eu at 3.69 Å
Ti ×1 at 0.5000 0.5000 0.5000; neighbours 12 Eu at 3.69 Å
Volume 142.4 Å³ per formula unit, formation energy 179 kJ/mol

EuTl3
Space group P6_3/mmc (No. 194), 8 atoms in the conventional cell
Cell: a = 6.933 Å, c = 5.263 Å
Eu ×2 at 0.3333 0.6667 0.2500; neighbours 12 Tl at 3.35–3.47 Å, 6 Eu at 4.79 Å
Tl ×6 at 0.8399 0.1601 0.2500; neighbours 8 Tl at 3.26–3.60 Å, 4 Eu at 3.35–3.47 Å
Volume 109.5 Å³ per formula unit, formation energy -156 kJ/mol

Eu3Tl
Space group P6_3/mmc (No. 194), 8 atoms in the conventional cell
Cell: a = 7.432 Å, c = 5.760 Å
Eu ×6 at 0.1758 0.3517 0.2500; neighbours 8 Eu at 3.51–3.92 Å, 4 Tl at 3.52–3.72 Å
Tl ×2 at 0.3333 0.6667 0.7500; neighbours 12 Eu at 3.52–3.72 Å
Volume 137.8 Å³ per formula unit, formation energy -110 kJ/mol

Eu3U
Space group Fm-3m (No. 225), 16 atoms in the conventional cell
Cell: a = 8.584 Å
Eu ×8 at 0.7500 0.7500 0.2500; neighbours 10 Eu at 3.72–4.29 Å, 4 U at 3.72 Å
Eu ×4 at 0.0000 0.0000 0.5000; neighbours 8 Eu at 3.72 Å, 6 U at 4.29 Å
U ×4 at 0.5000 0.5000 0.0000; neighbours 14 Eu at 3.72–4.29 Å
Volume 158.1 Å³ per formula unit, formation energy 184 kJ/mol

EuU3
Space group Pm-3m (No. 221), 4 atoms in the conventional cell
Cell: a = 4.578 Å
Eu ×1 at 0.0000 0.0000 0.0000; neighbours 12 U at 3.24 Å, 6 Eu at 4.58 Å
U ×3 at 0.0000 0.5000 0.5000; neighbours 14 U at 3.24–4.58 Å, 4 Eu at 3.24 Å
Volume 95.9 Å³ per formula unit, formation energy 219 kJ/mol

Eu3V
Space group Fm-3m (No. 225), 16 atoms in the conventional cell
Cell: a = 8.224 Å
Eu ×8 at 0.2500 0.7500 0.7500; neighbours 10 Eu at 3.56–4.11 Å, 4 V at 3.56 Å
Eu ×4 at 0.0000 0.5000 0.0000; neighbours 8 Eu at 3.56 Å, 6 V at 4.11 Å
V ×4 at 0.5000 0.0000 0.5000; neighbours 14 Eu at 3.56–4.11 Å
Volume 139.1 Å³ per formula unit, formation energy 192 kJ/mol

---

Crystal structures (±0.05 eV per atom)

### EuZn
Space group Pm-3m (No. 221), 2 atoms in the conventional cell
Cell: a = 3.783 Å
Eu ×1 at 0.5000 0.5000 0.5000
Zn ×1 at 0.0000 0.0000 0.0000
Volume 54.1 Å³ per formula unit, formation energy -0.45 eV per formula unit
Same arrangement of atoms: SmAu, YAl, MgTl, EuTe

---

### EuZn11
Space group I4_1/amd (No. 141), 48 atoms in the conventional cell, origin choice 2
Cell: a = 10.653 Å, c = 6.845 Å
Eu ×4 at 0.0000 0.2500 0.3750
Zn ×4 at 0.0000 0.7500 0.1250
Zn ×8 at 0.7500 0.2500 0.7500
Zn ×32 at 0.8780 0.4561 0.6794
Volume 194.2 Å³ per formula unit, formation energy -2.35 eV per formula unit
Same arrangement of atoms: SrCd11, NdZn11, SrZn11, CeZn11

---

### Eu3Zr
Space group Pm-3m (No. 221), 4 atoms in the conventional cell
Cell: a = 5.182 Å
Eu ×3 at 0.5000 0.0000 0.0000
Zr ×1 at 0.5000 0.5000 0.5000
Volume 139.2 Å³ per formula unit, formation energy 1.74 eV per formula unit
Same arrangement of atoms: Fe3Pd, Ni3Pt, NaIn3, Rb3Re

---

### Eu3Zr
Space group I4/mmm (No. 139), 8 atoms in the conventional cell
Cell: a = 5.217 Å, c = 10.261 Å
Eu ×4 at 0.0000 0.5000 0.2500
Eu ×2 at 0.0000 0.0000 0.5000
Zr ×2 at 0.5000 0.5000 0.5000
Volume 139.6 Å³ per formula unit, formation energy 1.69 eV per formula unit
Same arrangement of atoms: AgIn3, MgYb3, GdHo3, Eu3Ti

---

### F2
Space group Cmce (No. 64), 8 atoms in the conventional cell
Cell: a = 5.034 Å, b = 3.703 Å, c = 6.569 Å
F ×8 at 0.5000 0.0972 0.5924
Volume 30.6 Å³ per formula unit, formation energy -0.08 eV per formula unit

---

### F2
Space group P1 (No. 1), 8 atoms in the conventional cell
Cell: a = 5.737 Å, b = 5.739 Å, c = 5.876 Å, α = 90.07 °, β = 101.31 °, γ = 96.19 °
F ×1 at 0.0733 0.0263 0.8986
F ×1 at 0.4427 0.4475 0.6439
F ×1 at 0.1493 0.5171 0.0476
F ×1 at 0.9032 0.5417 0.9842
F ×1 at 0.4219 0.9385 0.3721
F ×1 at 0.6143 0.9833 0.5621
F ×1 at 0.9994 0.6404 0.5048
F ×1 at 0.8959 0.4052 0.4865
Volume 47.1 Å³ per formula unit, formation energy 0.38 eV per formula unit